## Relaxed crystal structures (computed, machine-learned potential, ±1.5 kcal/mol per atom)

Cr2P3O13
Space group P2_1/c (No. 14), 72 atoms in the conventional cell
Cell: a = 6.135 Å, b = 21.320 Å, c = 8.205 Å, β = 125.77 °
Cr ×4 at 0.7459 0.2916 0.0336; neighbours 6 O at 1.55–2.05 Å
Cr ×4 at 0.9438 0.5643 0.2119; neighbours 6 O at 1.56–2.13 Å
P ×4 at 0.9487 0.4196 0.3391; neighbours 4 O at 1.48–1.60 Å
P ×4 at 0.8626 0.7043 0.0824; neighbours 4 O at 1.50–1.60 Å
P ×4 at 0.5213 0.9010 0.7956; neighbours 4 O at 1.51–1.58 Å
O ×4 at 0.0623 0.1853 0.5579; neighbours 1 P at 1.52 Å, 1 Cr at 1.90 Å
O ×4 at 0.2919 0.9361 0.7746; neighbours 1 P at 1.51 Å, 1 Cr at 1.88 Å
O ×4 at 0.7872 0.3758 0.1684; neighbours 1 P at 1.48 Å, 1 Cr at 2.05 Å
O ×4 at 0.1373 0.5670 0.5282; neighbours 1 P at 1.49 Å, 1 Cr at 2.13 Å
O ×4 at 0.3728 0.4413 0.7974; neighbours 1 P at 1.52 Å, 1 Cr at 1.90 Å
O ×4 at 0.7477 0.8953 0.0289; neighbours 2 P at 1.58–1.60 Å
O ×4 at 0.9802 0.2620 0.3013; neighbours 1 P at 1.51 Å, 1 Cr at 1.90 Å
O ×4 at 0.9528 0.6490 0.2418; neighbours 1 P at 1.60 Å, 1 Cr at 1.82 Å
O ×4 at 0.9700 0.4815 0.2441; neighbours 1 P at 1.58 Å, 1 Cr at 1.78 Å
O ×4 at 0.5638 0.7116 0.9627; neighbours 1 P at 1.50 Å, 1 Cr at 1.92 Å
O ×4 at 0.2119 0.0662 0.5215; neighbours 1 Cr at 1.56 Å
O ×4 at 0.3032 0.7255 0.5615; neighbours 1 Cr at 1.55 Å
O ×4 at 0.4590 0.8343 0.7212; neighbours 1 P at 1.51 Å, 1 Cr at 1.93 Å
Volume 217.7 Å³ per formula unit, formation energy -839 kcal/mol

ThMnCo4
Space group P-6m2 (No. 187), 6 atoms in the conventional cell
Cell: a = 5.057 Å, c = 3.986 Å
Th ×1 at 0.6667 0.3333 0.5000; neighbours 15 Co at 2.92–3.22 Å, 3 Mn at 2.92 Å, 8 Th at 3.99–5.06 Å
Mn ×1 at 0.0000 0.0000 0.5000; neighbours 9 Co at 2.49–2.92 Å, 3 Th at 2.92 Å
Co ×1 at 0.3333 0.6667 0.5000; neighbours 6 Co at 2.46 Å, 3 Mn at 2.92 Å, 3 Th at 2.92 Å
Co ×3 at 0.6610 0.8305 0.0000; neighbours 6 Co at 2.46–2.57 Å, 2 Mn at 2.49 Å, 4 Th at 3.22 Å
Volume 88.3 Å³ per formula unit, formation energy -17 kcal/mol

## Relaxed crystal structures (±1.2 kcal/mol per atom)

### KCuO
Space group I4/mmm (No. 139), 24 atoms in the conventional cell
Cell: a = 9.282 Å, c = 5.432 Å
K ×8 at 0.3135 0.0000 0.0000
Cu ×8 at 0.8593 0.1407 0.5000
O ×8 at 0.0000 0.7214 0.5000
Volume 58.5 Å³ per formula unit, formation energy -81 kcal/mol
Same arrangement of atoms: RbCuO, RbAgO

---

### BaN2
Space group P-1 (No. 2), 12 atoms in the conventional cell
Cell: a = 4.254 Å, b = 7.311 Å, c = 7.399 Å, α = 99.72 °, β = 105.22 °, γ = 91.71 °
Ba ×2 at 0.5684 0.8950 0.2710
Ba ×2 at 0.1007 0.3872 0.2332
N ×2 at 0.9163 0.9837 0.0508
N ×2 at 0.4879 0.4226 0.9488
N ×2 at 0.0961 0.7611 0.4626
N ×2 at 0.3484 0.7061 0.5526
Volume 54.5 Å³ per formula unit, formation energy -33 kcal/mol

---

### NaBePO4
Space group P2_1/c (No. 14), 84 atoms in the conventional cell
Cell: a = 8.088 Å, b = 7.751 Å, c = 16.259 Å, β = 119.77 °
Na ×4 at 0.7029 0.9656 0.9315
Na ×4 at 0.6434 0.5311 0.9116
Na ×4 at 0.9966 0.9984 0.7504
Be ×4 at 0.3423 0.8330 0.9091
Be ×4 at 0.0180 0.3323 0.9195
Be ×4 at 0.6807 0.8330 0.7596
P ×4 at 0.3402 0.2125 0.9084
P ×4 at 0.0261 0.7106 0.9187
P ×4 at 0.6831 0.2156 0.7630
O ×4 at 0.3854 0.0298 0.8901
O ×4 at 0.1043 0.5266 0.9364
O ×4 at 0.7252 0.0303 0.8005
O ×4 at 0.3926 0.3389 0.8527
O ×4 at 0.1930 0.8355 0.9482
O ×4 at 0.7905 0.3382 0.8471
O ×4 at 0.5457 0.7460 0.9851
O ×4 at 0.9286 0.7477 0.9773
O ×4 at 0.5312 0.7512 0.7875
O ×4 at 0.1269 0.2238 0.8756
O ×4 at 0.8818 0.7317 0.8133
O ×4 at 0.2474 0.7348 0.8087
Volume 73.7 Å³ per formula unit, formation energy -455 kcal/mol